## Mixtures of solids and their lowest-energy products at 0 K (computed, machine-learned potential)

SbCl3 + WCl4: no products of lower energy found
3 H2S + 2 Tm = 3 H2 + Tm2S3   -10.10 ± 0.6 eV
MgI2 + FeI2: no products of lower energy found